Crystal structures (calculated, ±5 kJ/mol per atom)

### Eu5Mo2O12
Space group C2/m (No. 12), 38 atoms in the conventional cell
Cell: a = 12.426 Å, b = 5.756 Å, c = 7.618 Å, β = 107.99 °
Eu ×4 at 0.8080 0.5000 0.1405; neighbours 7 O at 2.31–2.49 Å
Eu ×4 at 0.8147 0.5000 0.6753; neighbours 7 O at 2.30–2.49 Å
Eu ×2 at 0.0000 0.0000 0.0000; neighbours 6 O at 2.28–2.34 Å
Mo ×4 at 0.0000 0.7823 0.5000; neighbours 6 O at 1.91–2.11 Å, 1 Mo at 2.51 Å
O ×8 at 0.6602 0.2451 0.5788; neighbours 1 Mo at 1.91 Å, 3 Eu at 2.35–2.49 Å
O ×8 at 0.8443 0.2516 0.9228; neighbours 4 Eu at 2.30–2.34 Å
O ×4 at 0.5012 0.5000 0.7007; neighbours 2 Mo at 1.97 Å, 1 Eu at 2.28 Å
O ×4 at 0.5008 0.0000 0.6774; neighbours 2 Mo at 2.11 Å, 2 Eu at 2.31–2.35 Å
Volume 259.1 Å³ per formula unit, formation energy -5602 kJ/mol

### TlSbO3
Space group P-1 (No. 2), 10 atoms in the conventional cell
Cell: a = 5.876 Å, b = 5.941 Å, c = 6.279 Å, α = 63.75 °, β = 72.25 °, γ = 63.99 °
Tl ×2 at 0.3915 0.3790 0.8336; neighbours 7 O at 2.59–3.11 Å
Sb ×2 at 0.0981 0.0946 0.6497; neighbours 4 O at 1.95–2.18 Å
O ×2 at 0.0912 0.5713 0.2330; neighbours 1 O at 1.48 Å, 1 Sb at 2.14 Å, 3 Tl at 2.86–3.07 Å
O ×2 at 0.7883 0.1922 0.5254; neighbours 2 Sb at 1.95–2.18 Å, 2 Tl at 2.59–2.70 Å
O ×2 at 0.7190 0.6812 0.6312; neighbours 1 O at 1.48 Å, 1 Sb at 2.02 Å, 2 Tl at 2.84–3.11 Å
Volume 87.5 Å³ per formula unit, formation energy -371 kJ/mol

### LiFeSiO4
Space group R-3 (No. 148), 126 atoms in the conventional cell
Cell: a = 13.731 Å, c = 9.111 Å
Li ×18 at 0.6851 0.5311 0.4056; neighbours 4 O at 1.84–2.04 Å
Fe ×18 at 0.7831 0.7995 0.4056; neighbours 4 O at 1.83–1.94 Å
Si ×18 at 0.7845 0.8039 0.7517; neighbours 4 O at 1.56–1.70 Å
O ×18 at 0.4175 0.8760 0.5553; neighbours 1 Si at 1.56 Å, 2 Li at 1.84–1.87 Å
O ×18 at 0.6552 0.6620 0.4067; neighbours 1 Si at 1.64 Å, 1 Fe at 1.83 Å, 1 Li at 2.04 Å
O ×18 at 0.7840 0.8910 0.2597; neighbours 1 Si at 1.65 Å, 1 Fe at 1.83 Å, 1 Li at 2.04 Å
O ×18 at 0.7892 0.8707 0.5925; neighbours 1 Si at 1.70 Å, 2 Fe at 1.93 Å
Volume 82.7 Å³ per formula unit, formation energy -1633 kJ/mol

### Fe10O11F9
Space group P1 (No. 1), 30 atoms in the conventional cell
Cell: a = 4.614 Å, b = 4.623 Å, c = 15.016 Å, α = 90.03 °, β = 90.04 °, γ = 93.34 °
Fe ×1 at 0.9965 0.0182 0.7075; neighbours 3 O at 1.87–1.91 Å, 3 F at 2.01–2.15 Å
Fe ×1 at 0.0045 0.0021 0.4983; neighbours 2 O at 1.93 Å, 4 F at 1.96 Å
Fe ×1 at 0.9974 0.0162 0.2944; neighbours 3 O at 1.86–1.96 Å, 3 F at 1.99–2.06 Å
Fe ×1 at 0.9501 0.0018 0.0991; neighbours 3 O at 1.86–1.91 Å, 3 F at 2.01–2.15 Å
Fe ×1 at 0.9495 0.0029 0.9015; neighbours 3 O at 1.86–1.89 Å, 3 F at 2.01–2.13 Å
Fe ×1 at 0.5000 0.5063 0.5993; neighbours 4 O at 1.92–2.01 Å, 2 F at 2.05–2.07 Å
Fe ×1 at 0.5357 0.4885 0.2079; neighbours 4 O at 1.91–1.98 Å, 2 F at 2.12–2.18 Å
Fe ×1 at 0.5010 0.5062 0.4012; neighbours 4 O at 1.86 Å, 2 F at 2.07 Å
Fe ×1 at 0.5321 0.4973 0.0000; neighbours 3 O at 1.87–1.91 Å, 3 F at 2.05–2.16 Å
Fe ×1 at 0.5352 0.4918 0.7913; neighbours 4 O at 1.91–1.96 Å, 2 F at 2.17 Å
O ×1 at 0.8063 0.1919 0.2015; neighbours 3 Fe at 1.86–1.91 Å
O ×1 at 0.7934 0.1915 0.0010; neighbours 3 Fe at 1.88–1.91 Å
O ×1 at 0.8047 0.1949 0.8008; neighbours 3 Fe at 1.87–1.91 Å
O ×1 at 0.7114 0.7044 0.6937; neighbours 3 Fe at 1.91 Å
O ×1 at 0.6983 0.7005 0.4945; neighbours 3 Fe at 1.87–2.01 Å
O ×1 at 0.7026 0.6984 0.3092; neighbours 3 Fe at 1.86–1.96 Å
O ×1 at 0.6848 0.6837 0.1033; neighbours 3 Fe at 1.86–1.92 Å
O ×1 at 0.6847 0.6845 0.8983; neighbours 3 Fe at 1.86–1.94 Å
O ×1 at 0.3051 0.3037 0.6955; neighbours 3 Fe at 1.89–1.96 Å
O ×1 at 0.3055 0.3112 0.4944; neighbours 3 Fe at 1.87–2.00 Å
O ×1 at 0.3098 0.3107 0.3078; neighbours 3 Fe at 1.86–1.98 Å
F ×1 at 0.8096 0.1984 0.5961; neighbours 3 Fe at 1.97–2.08 Å
F ×1 at 0.8099 0.1969 0.4004; neighbours 3 Fe at 1.97–2.08 Å
F ×1 at 0.2961 0.2870 0.1017; neighbours 3 Fe at 2.01–2.12 Å
F ×1 at 0.2952 0.2876 0.9013; neighbours 3 Fe at 2.01–2.18 Å
F ×1 at 0.1985 0.8146 0.5970; neighbours 3 Fe at 1.96–2.15 Å
F ×1 at 0.1987 0.7987 0.2005; neighbours 3 Fe at 1.99–2.18 Å
F ×1 at 0.1962 0.8160 0.3988; neighbours 3 Fe at 1.96–2.07 Å
F ×1 at 0.1996 0.7997 0.8024; neighbours 3 Fe at 2.01–2.17 Å
F ×1 at 0.1875 0.7943 0.0014; neighbours 3 Fe at 2.10–2.16 Å
Volume 319.8 Å³ per formula unit, formation energy -5759 kJ/mol

### AgZn3As3O12
Space group P-1 (No. 2), 38 atoms in the conventional cell
Cell: a = 6.704 Å, b = 8.032 Å, c = 9.215 Å, α = 93.49 °, β = 105.97 °, γ = 104.53 °
Zn ×2 at 0.2614 0.2776 0.7482; neighbours 5 O at 1.94–2.16 Å
Zn ×2 at 0.1162 0.3665 0.0390; neighbours 6 O at 2.01–2.22 Å
Zn ×2 at 0.3676 0.9451 0.6147; neighbours 6 O at 1.94–2.26 Å
Ag ×2 at 0.2623 0.9853 0.0158; neighbours 5 O at 2.15–2.64 Å
As ×2 at 0.2451 0.6875 0.3084; neighbours 4 O at 1.65–1.73 Å
As ×2 at 0.3793 0.6575 0.8857; neighbours 4 O at 1.64–1.75 Å
As ×2 at 0.1007 0.1168 0.3190; neighbours 4 O at 1.65–1.76 Å
O ×2 at 0.0695 0.1103 0.1228; neighbours 1 As at 1.76 Å, 2 Ag at 2.15–2.21 Å, 1 Zn at 2.22 Å
O ×2 at 0.4073 0.8726 0.8521; neighbours 1 As at 1.75 Å, 2 Ag at 2.18–2.26 Å, 1 Zn at 2.26 Å
O ×2 at 0.3277 0.5239 0.7297; neighbours 1 As at 1.64 Å, 1 Zn at 1.94 Å
O ×2 at 0.0799 0.3139 0.3820; neighbours 1 As at 1.70 Å
O ×2 at 0.2417 0.4756 0.2588; neighbours 1 As at 1.73 Å, 1 Zn at 2.01 Å
O ×2 at 0.2373 0.7226 0.4844; neighbours 1 As at 1.65 Å, 1 Zn at 1.94 Å
O ×2 at 0.3742 0.3178 0.9869; neighbours 1 As at 1.70 Å, 2 Zn at 2.04–2.10 Å, 1 Ag at 2.64 Å
O ×2 at 0.1194 0.0256 0.6617; neighbours 1 As at 1.68 Å, 2 Zn at 2.01–2.07 Å
O ×2 at 0.1917 0.6179 0.9768; neighbours 1 As at 1.67 Å, 2 Zn at 2.06–2.11 Å
O ×2 at 0.3267 0.0668 0.3993; neighbours 1 As at 1.65 Å, 2 Zn at 2.11–2.25 Å
O ×2 at 0.0295 0.7355 0.1884; neighbours 1 As at 1.71 Å, 2 Zn at 2.07–2.16 Å
O ×2 at 0.4758 0.8040 0.2761; neighbours 1 As at 1.71 Å, 2 Zn at 2.07–2.09 Å
Volume 228.6 Å³ per formula unit, formation energy -2400 kJ/mol

### BaEuHfSnO6
Space group F-43m (No. 216), 40 atoms in the conventional cell
Cell: a = 8.198 Å
Ba ×4 at 0.5000 0.5000 0.5000; neighbours 12 O at 2.90 Å
Eu ×4 at 0.0000 0.5000 0.5000; neighbours 12 O at 2.90 Å
Hf ×4 at 0.7500 0.7500 0.2500; neighbours 6 O at 2.06 Å
Sn ×4 at 0.7500 0.2500 0.2500; neighbours 6 O at 2.04 Å
O ×24 at 0.9987 0.7500 0.7500; neighbours 1 Sn at 2.04 Å, 1 Hf at 2.06 Å, 2 Eu at 2.90 Å, 2 Ba at 2.90 Å
Volume 137.7 Å³ per formula unit, formation energy -3045 kJ/mol

### Li7Co3Mn2O12
Space group Pm (No. 6), 24 atoms in the conventional cell
Cell: a = 4.970 Å, b = 2.814 Å, c = 13.916 Å, β = 91.09 °
Li ×1 at 0.3295 0.0000 0.8233; neighbours 6 O at 2.06–2.30 Å
Li ×1 at 0.1625 0.5000 0.6727; neighbours 6 O at 1.95–2.20 Å
Li ×1 at 0.9988 0.0000 0.5111; neighbours 6 O at 2.00–2.19 Å
Li ×1 at 0.8344 0.5000 0.3359; neighbours 6 O at 2.03–2.10 Å
Li ×1 at 0.6662 0.0000 0.1622; neighbours 6 O at 2.01–2.14 Å
Li ×1 at 0.5053 0.5000 0.9925; neighbours 6 O at 1.92–2.22 Å
Li ×1 at 0.8266 0.5000 0.8296; neighbours 6 O at 1.98–2.10 Å
Mn ×1 at 0.9938 0.0000 0.9958; neighbours 6 O at 1.76–2.04 Å, 2 Mn at 2.81 Å
Mn ×1 at 0.3340 0.0000 0.3344; neighbours 6 O at 1.90–1.94 Å, 2 Mn at 2.81 Å
Co ×1 at 0.6702 0.0000 0.6687; neighbours 6 O at 1.81–1.99 Å
Co ×1 at 0.4999 0.5000 0.5004; neighbours 6 O at 1.88–1.96 Å
Co ×1 at 0.1695 0.5000 0.1678; neighbours 6 O at 1.89–1.94 Å
O ×1 at 0.1534 0.5000 0.9278; neighbours 2 Mn at 1.88 Å, 4 Li at 1.95–2.22 Å
O ×1 at 0.9765 0.0000 0.7416; neighbours 1 Co at 1.81 Å, 5 Li at 1.95–2.07 Å
O ×1 at 0.8005 0.5000 0.5842; neighbours 3 Co at 1.88–1.95 Å, 3 Li at 2.01–2.16 Å
O ×1 at 0.6403 0.0000 0.4180; neighbours 1 Mn at 1.90 Å, 2 Co at 1.95 Å, 3 Li at 2.06–2.18 Å
O ×1 at 0.4802 0.5000 0.2547; neighbours 2 Mn at 1.94 Å, 1 Co at 1.94 Å, 3 Li at 2.07–2.13 Å
O ×1 at 0.3078 0.0000 0.0924; neighbours 2 Co at 1.89 Å, 3 Li at 2.01–2.22 Å, 1 Mn at 2.04 Å
O ×1 at 0.5143 0.5000 0.7394; neighbours 2 Co at 1.89 Å, 4 Li at 1.96–2.06 Å
O ×1 at 0.3629 0.0000 0.5753; neighbours 3 Co at 1.89–1.99 Å, 3 Li at 2.00–2.20 Å
O ×1 at 0.1867 0.5000 0.4124; neighbours 2 Mn at 1.93 Å, 1 Co at 1.96 Å, 3 Li at 2.03–2.19 Å
O ×1 at 0.0280 0.0000 0.2486; neighbours 1 Mn at 1.92 Å, 2 Co at 1.94 Å, 3 Li at 2.10–2.14 Å
O ×1 at 0.8665 0.5000 0.0833; neighbours 1 Co at 1.89 Å, 2 Mn at 1.97 Å, 3 Li at 2.05–2.18 Å
O ×1 at 0.6919 0.0000 0.9280; neighbours 1 Mn at 1.76 Å, 5 Li at 1.92–2.30 Å
Volume 194.6 Å³ per formula unit, formation energy -4413 kJ/mol

### VH15C4N2S2O10
Space group P2_1/c (No. 14), 136 atoms in the conventional cell
Cell: a = 9.069 Å, b = 18.235 Å, c = 7.133 Å, β = 98.14 °
V ×4 at 0.1853 0.2474 0.0922; neighbours 6 O at 1.96–2.05 Å
H ×4 at 0.1906 0.3488 0.3348; neighbours 1 O at 0.97 Å
H ×4 at 0.6483 0.2123 0.9791; neighbours 1 N at 1.03 Å
H ×4 at 0.6306 0.0593 0.5824; neighbours 1 N at 1.04 Å
H ×4 at 0.2066 0.4313 0.1162; neighbours 1 O at 0.97 Å
H ×4 at 0.1753 0.4965 0.2376; neighbours 1 O at 0.97 Å
H ×4 at 0.7518 0.1426 0.0861; neighbours 1 N at 1.04 Å
H ×4 at 0.7299 0.9879 0.6761; neighbours 1 N at 1.03 Å
H ×4 at 0.7110 0.1873 0.6826; neighbours 1 C at 1.09 Å
H ×4 at 0.8766 0.1978 0.8471; neighbours 1 C at 1.09 Å
H ×4 at 0.8956 0.0613 0.8796; neighbours 1 C at 1.09 Å
H ×4 at 0.8924 0.0886 0.6408; neighbours 1 C at 1.08 Å
H ×4 at 0.4853 0.1385 0.7954; neighbours 1 C at 1.09 Å
H ×4 at 0.4961 0.1101 0.0326; neighbours 1 C at 1.09 Å
H ×4 at 0.5028 0.0051 0.8049; neighbours 1 C at 1.08 Å
H ×4 at 0.6658 0.0074 0.9761; neighbours 1 C at 1.09 Å
C ×4 at 0.7804 0.1632 0.8042; neighbours 2 H at 1.09 Å, 1 N at 1.49 Å, 1 C at 1.51 Å
C ×4 at 0.8287 0.0869 0.7582; neighbours 2 H at 1.08 Å, 1 N at 1.49 Å, 1 C at 1.51 Å
C ×4 at 0.5565 0.1123 0.9118; neighbours 2 H at 1.09 Å, 1 N at 1.49 Å, 1 C at 1.51 Å
C ×4 at 0.6016 0.0364 0.8580; neighbours 2 H at 1.08 Å, 1 N at 1.48 Å, 1 C at 1.51 Å
S ×4 at 0.0060 0.1317 0.3159; neighbours 4 O at 1.45–1.49 Å
S ×4 at 0.4325 0.1630 0.3869; neighbours 4 O at 1.45–1.49 Å
N ×4 at 0.6889 0.1602 0.9615; neighbours 2 H at 1.03 Å, 2 C at 1.49 Å
N ×4 at 0.6955 0.0400 0.7039; neighbours 2 H at 1.03 Å, 2 C at 1.48 Å
O ×4 at 0.1864 0.2955 0.3404; neighbours 1 H at 0.97 Å, 2 V at 1.96 Å
O ×4 at 0.0248 0.1757 0.1447; neighbours 1 S at 1.49 Å, 1 V at 2.03 Å
O ×4 at 0.3361 0.1716 0.2018; neighbours 1 S at 1.49 Å, 1 V at 2.02 Å
O ×4 at 0.0194 0.3175 0.9810; neighbours 1 S at 1.49 Å, 1 V at 2.05 Å
O ×4 at 0.3448 0.3179 0.0416; neighbours 1 S at 1.49 Å, 1 V at 2.01 Å
O ×4 at 0.5626 0.2100 0.3940; neighbours 1 S at 1.45 Å
O ×4 at 0.1162 0.0736 0.3498; neighbours 1 S at 1.45 Å
O ×4 at 0.4764 0.0862 0.4105; neighbours 1 S at 1.46 Å
O ×4 at 0.8550 0.1012 0.2856; neighbours 1 S at 1.46 Å
O ×4 at 0.2188 0.4477 0.2467; neighbours 2 H at 0.97 Å
Volume 291.9 Å³ per formula unit, formation energy -3005 kJ/mol

* * *

Sb2O5 with oxides of the alkaline earth metals (±0.15 eV)

element,reaction,reaction energy per formula unit formed (eV)
Mg,MgO + Sb2O5 ⟶ MgSb2O6,-1.74
Ca,CaO + Sb2O5 ⟶ CaSb2O6,-2.41
Sr,SrO + Sb2O5 ⟶ SrSb2O6,-2.93
Ba,BaO + Sb2O5 ⟶ BaSb2O6,-3.28

* * *

Crystal structures (±0.05 eV per atom)

K3Al2P3O12
Space group Pna2_1 (No. 33), 80 atoms in the conventional cell
Cell: a = 8.588 Å, b = 16.852 Å, c = 8.412 Å
K ×4 at 0.0104 0.9020 0.1057; neighbours 8 O at 2.66–3.35 Å
K ×4 at 0.3220 0.0086 0.3320; neighbours 5 O at 2.61–3.13 Å
K ×4 at 0.5474 0.3558 0.1321; neighbours 9 O at 2.64–3.53 Å
Al ×4 at 0.1290 0.6678 0.2890; neighbours 4 O at 1.73–1.75 Å
Al ×4 at 0.1501 0.3396 0.3004; neighbours 4 O at 1.73 Å
P ×4 at 0.7611 0.9976 0.3625; neighbours 4 O at 1.50–1.58 Å
P ×4 at 0.7908 0.6871 0.4351; neighbours 4 O at 1.49–1.55 Å
P ×4 at 0.1576 0.7141 0.9423; neighbours 4 O at 1.49–1.55 Å
O ×4 at 0.7647 0.9756 0.5358; neighbours 1 P at 1.50 Å, 3 K at 2.61–2.89 Å
O ×4 at 0.4590 0.8396 0.4001; neighbours 1 P at 1.54 Å, 1 Al at 1.74 Å, 1 K at 3.13 Å
O ×4 at 0.0763 0.7061 0.1050; neighbours 1 P at 1.54 Å, 1 Al at 1.74 Å, 1 K at 3.35 Å
O ×4 at 0.9113 0.0305 0.2979; neighbours 1 P at 1.51 Å, 3 K at 2.64–2.91 Å
O ×4 at 0.8739 0.5596 0.8322; neighbours 1 P at 1.58 Å, 1 Al at 1.73 Å, 1 K at 2.75 Å
O ×4 at 0.7838 0.8453 0.9154; neighbours 1 P at 1.49 Å, 3 K at 2.70–2.79 Å
O ×4 at 0.2757 0.8099 0.6177; neighbours 1 P at 1.54 Å, 1 Al at 1.74 Å, 2 K at 2.88–3.18 Å
O ×4 at 0.1725 0.8674 0.3658; neighbours 1 P at 1.49 Å, 3 K at 2.66–2.94 Å
O ×4 at 0.2840 0.3008 0.4356; neighbours 1 P at 1.55 Å, 1 Al at 1.74 Å, 2 K at 2.84–3.53 Å
O ×4 at 0.2103 0.5752 0.2589; neighbours 1 P at 1.57 Å, 1 Al at 1.73 Å, 1 K at 2.91 Å
O ×4 at 0.7266 0.2741 0.8793; neighbours 1 P at 1.55 Å, 1 Al at 1.75 Å, 1 K at 2.96 Å
O ×4 at 0.4704 0.2068 0.3142; neighbours 1 P at 1.54 Å, 1 Al at 1.73 Å, 1 K at 3.02 Å
Volume 304.3 Å³ per formula unit, formation energy -57.14 eV per formula unit

C2H5NO4
Space group P2_1/c (No. 14), 48 atoms in the conventional cell
Cell: a = 4.272 Å, b = 13.310 Å, c = 8.017 Å, β = 103.92 °
H ×4 at 0.5681 0.4224 0.1547; neighbours 1 N at 1.02 Å
H ×4 at 0.3242 0.2701 0.5333; neighbours 1 O at 1.02 Å
H ×4 at 0.2166 0.8642 0.1721; neighbours 1 N at 1.02 Å
H ×4 at 0.5564 0.0356 0.8485; neighbours 1 N at 1.02 Å
H ×4 at 0.8887 0.4817 0.2810; neighbours 1 N at 1.03 Å
C ×4 at 0.2023 0.6520 0.2730; neighbours 2 O at 1.25 Å, 1 C at 1.55 Å
C ×4 at 0.0902 0.1688 0.3817; neighbours 2 O at 1.22–1.31 Å, 1 C at 1.55 Å
N ×4 at 0.2997 0.5676 0.7218; neighbours 4 H at 1.02 Å
O ×4 at 0.8737 0.7625 0.0669; neighbours 1 H at 1.02 Å, 1 C at 1.31 Å
O ×4 at 0.6078 0.2754 0.6896; neighbours 1 C at 1.25 Å
O ×4 at 0.2197 0.9318 0.8441; neighbours 1 C at 1.25 Å
O ×4 at 0.7381 0.9006 0.5540; neighbours 1 C at 1.22 Å
Volume 110.6 Å³ per formula unit, formation energy -11.06 eV per formula unit

Ba2RuO4
Space group I4/mmm (No. 139), 14 atoms in the conventional cell
Cell: a = 3.971 Å, c = 13.314 Å
Ba ×4 at 0.5000 0.5000 0.8547; neighbours 9 O at 2.67–2.81 Å
Ru ×2 at 0.5000 0.5000 0.5000; neighbours 6 O at 1.99–2.05 Å
O ×4 at 0.5000 0.5000 0.6538; neighbours 1 Ru at 2.05 Å, 5 Ba at 2.67–2.81 Å
O ×4 at 0.5000 0.0000 0.5000; neighbours 2 Ru at 1.99 Å, 4 Ba at 2.77 Å
Volume 105.0 Å³ per formula unit, formation energy -16.04 eV per formula unit